# Reaction energies between solids at 0 K (computed)

3 ZnSe + 2 ScBr3 -> 3 ZnBr2 + Sc2Se3
Formation energies (kcal/mol): ZnSe -43; ScBr3 -170; ZnBr2 -77; Sc2Se3 -227.
ΔE = 3×(-77) + 1×(-227) − 3×(-43) − 2×(-170) = 11 ± 10 kcal/mol

2 ZnCl2 + HfBr4 -> 2 ZnBr2 + HfCl4
Formation energies (kcal/mol): ZnCl2 -100.4; HfBr4 -169.4; ZnBr2 -76.6; HfCl4 -239.8.
ΔE = 2×(-76.6) + 1×(-239.8) − 2×(-100.4) − 1×(-169.4) ≈ -23 ± 1.8 kcal/mol

2 La2Se3 + 3 ZrBr4 -> 4 LaBr3 + 3 ZrSe2
Formation energies (kcal/mol): La2Se3 -265.5; ZrBr4 -166.6; LaBr3 -211.5; ZrSe2 -105.2.
ΔE = 4×(-211.5) + 3×(-105.2) − 2×(-265.5) − 3×(-166.6) ≈ -131 ± 17 kcal/mol

3 KBr + LuN -> K3N + LuBr3
Formation energies (kcal/mol): KBr -92.5; LuN -92.4; K3N 44.4; LuBr3 -183.6.
ΔE = 1×(44.4) + 1×(-183.6) − 3×(-92.5) − 1×(-92.4) ≈ 231 ± 6 kcal/mol

K2O + SrF2 -> 2 KF + SrO
Formation energies (kcal/mol): K2O -83.7; SrF2 -294.4; KF -135.8; SrO -141.8.
ΔE = 2×(-135.8) + 1×(-141.8) − 1×(-83.7) − 1×(-294.4) ≈ -35 ± 2 kcal/mol

3 CsCl + NdI3 -> 3 CsI + NdCl3
Formation energies (kcal/mol): CsCl -106; NdI3 -142; CsI -83; NdCl3 -248.
ΔE = 3×(-83) + 1×(-248) − 3×(-106) − 1×(-142) = -37 ± 1.7 kcal/mol

* * *

2 Li3N + 3 CaCl2 -> 6 LiCl + Ca3N2   -129 ± 60 kJ/mol
3 SrO + Sc2S3 -> 3 SrS + Sc2O3   -513 ± 20 kJ/mol
Be3N2 + Sc2O3 -> 3 BeO + 2 ScN   -133 ± 30 kJ/mol
3 MgI2 + 2 LaF3 -> 3 MgF2 + 2 LaI3   -177 ± 12 kJ/mol
3 BaO + Al2S3 -> 3 BaS + Al2O3   -809 ± 20 kJ/mol
Ag2Te + BeF2 -> 2 AgF + BeTe   552 ± 17 kJ/mol
3 K2Se + 2 LuBr3 -> 6 KBr + Lu2Se3   -696 ± 50 kJ/mol
K2Se + CaS -> K2S + CaSe   36 ± 14 kJ/mol

* * *

2 NaI + CdS = Na2S + CdI2
Formation energies (eV): NaI -3.005; CdS -1.602; Na2S -3.852; CdI2 -2.130.
ΔE = 1×(-3.852) + 1×(-2.130) − 2×(-3.005) − 1×(-1.602) ≈ 1.63 ± 0.14 eV

3 ZnCl2 + 2 GdBr3 = 3 ZnBr2 + 2 GdCl3
Formation energies (eV): ZnCl2 -4.353; GdBr3 -8.402; ZnBr2 -3.321; GdCl3 -10.527.
ΔE = 3×(-3.321) + 2×(-10.527) − 3×(-4.353) − 2×(-8.402) ≈ -1.15 ± 0.12 eV

Rb2O + CdTe = Rb2Te + CdO
Formation energies (eV): Rb2O -3.36; CdTe -1.06; Rb2Te -3.52; CdO -2.66.
ΔE = 1×(-3.52) + 1×(-2.66) − 1×(-3.36) − 1×(-1.06) = -1.76 ± 0.15 eV

Nd2Se3 + 2 LuCl3 = 2 NdCl3 + Lu2Se3
Formation energies (eV): Nd2Se3 -11.027; LuCl3 -9.879; NdCl3 -10.754; Lu2Se3 -10.598.
ΔE = 2×(-10.754) + 1×(-10.598) − 1×(-11.027) − 2×(-9.879) ≈ -1.32 ± 0.4 eV

3 CdF2 + Ga2Te3 = 3 CdTe + 2 GaF3
Formation energies (eV): CdF2 -7.311; Ga2Te3 -2.044; CdTe -1.063; GaF3 -11.765.
ΔE = 3×(-1.063) + 2×(-11.765) − 3×(-7.311) − 1×(-2.044) ≈ -2.74 ± 0.4 eV

2 AgF + MgI2 = 2 AgI + MgF2
Formation energies (eV): AgF -2.115; MgI2 -3.808; AgI -0.646; MgF2 -11.684.
ΔE = 2×(-0.646) + 1×(-11.684) − 2×(-2.115) − 1×(-3.808) ≈ -4.94 ± 0.05 eV